Relaxed crystal structures (computed, machine-learned potential, ±3 kJ/mol per atom)

### ErCr2O2
Space group I2_12_12_1 (No. 24), 40 atoms in the conventional cell
Cell: a = 6.899 Å, b = 8.669 Å, c = 9.477 Å
Er ×4 at 0.2500 0.0963 0.5000; neighbours 4 O at 2.20–2.24 Å
Er ×4 at 0.0000 0.7500 0.3791; neighbours 4 O at 2.19–2.24 Å
Cr ×8 at 0.6965 0.9092 0.1332; neighbours 3 O at 1.98–2.51 Å, 1 Cr at 2.60 Å
Cr ×8 at 0.5644 0.3482 0.1771; neighbours 2 Cr at 1.92–2.60 Å, 2 O at 1.99–2.06 Å
O ×8 at 0.9677 0.0317 0.9964; neighbours 3 Cr at 1.98–2.51 Å, 2 Er at 2.24 Å
O ×8 at 0.7959 0.2963 0.2924; neighbours 2 Cr at 1.99–2.03 Å, 2 Er at 2.19 Å
Volume 70.8 Å³ per formula unit, formation energy -788 kJ/mol

### ErCrO3
Space group Pnma (No. 62), 20 atoms in the conventional cell
Cell: a = 5.519 Å, b = 7.492 Å, c = 5.196 Å
Er ×4 at 0.9296 0.2500 0.5197; neighbours 9 O at 2.21–3.13 Å
Cr ×4 at 0.0000 0.0000 0.0000; neighbours 6 O at 1.97–1.99 Å
O ×8 at 0.3036 0.9434 0.1910; neighbours 2 Cr at 1.98 Å, 3 Er at 2.25–2.64 Å
O ×4 at 0.4608 0.7500 0.6113; neighbours 2 Cr at 1.97 Å, 3 Er at 2.21–3.13 Å
Volume 53.7 Å³ per formula unit, formation energy -1549 kJ/mol

### Er2CrSbO7
Space group Imma (No. 74), 44 atoms in the conventional cell
Cell: a = 7.122 Å, b = 7.200 Å, c = 10.072 Å
Er ×4 at 0.2500 0.2500 0.7500; neighbours 8 O at 2.17–2.47 Å
Er ×4 at 0.5000 0.5000 0.5000; neighbours 8 O at 2.21–2.47 Å
Cr ×4 at 0.7500 0.7500 0.7500; neighbours 6 O at 2.00 Å
Sb ×4 at 0.0000 0.0000 0.5000; neighbours 6 O at 1.95–1.97 Å
O ×4 at 0.5000 0.7500 0.3724; neighbours 4 Er at 2.17–2.21 Å
O ×4 at 0.5000 0.7500 0.6598; neighbours 2 Cr at 2.00 Å, 2 Er at 2.41 Å
O ×4 at 0.0000 0.2500 0.5805; neighbours 2 Sb at 1.97 Å, 2 Er at 2.47 Å
O ×16 at 0.7048 0.5373 0.8737; neighbours 1 Sb at 1.95 Å, 1 Cr at 2.00 Å, 2 Er at 2.44–2.47 Å
Volume 129.1 Å³ per formula unit, formation energy -3139 kJ/mol

### ErCrTeO6
Space group P-31c (No. 163), 18 atoms in the conventional cell
Cell: a = 5.094 Å, c = 9.601 Å
Er ×2 at 0.0000 0.0000 0.5000; neighbours 6 O at 2.27 Å
Cr ×2 at 0.3333 0.6667 0.2500; neighbours 6 O at 1.98 Å
Te ×2 at 0.3333 0.6667 0.7500; neighbours 6 O at 1.92 Å
O ×12 at 0.6445 0.6348 0.3605; neighbours 1 Te at 1.92 Å, 1 Cr at 1.98 Å, 1 Er at 2.27 Å
Volume 107.9 Å³ per formula unit, formation energy -2081 kJ/mol
Same arrangement of atoms: LiCaFeF6, LiPdGaF6, LiCaVF6, EuCrTeO6

### Er3CrS6
Space group Pnnm (No. 58), 40 atoms in the conventional cell
Cell: a = 13.124 Å, b = 15.771 Å, c = 3.718 Å
Er ×4 at 0.7426 0.5992 0.0000; neighbours 9 S at 2.71–3.65 Å
Er ×4 at 0.6810 0.8526 0.5000; neighbours 7 S at 2.67–2.82 Å
Er ×4 at 0.4511 0.7204 0.5000; neighbours 8 S at 2.73–2.87 Å
Cr ×2 at 0.5000 0.5000 0.0000; neighbours 6 S at 2.33–2.47 Å
Cr ×2 at 0.5000 0.0000 0.0000; neighbours 6 S at 2.41–2.44 Å
S ×4 at 0.6818 0.9800 0.0000; neighbours 1 Cr at 2.41 Å, 4 Er at 2.74–2.82 Å
S ×4 at 0.4780 0.9011 0.5000; neighbours 2 Cr at 2.44 Å, 3 Er at 2.77–3.09 Å
S ×4 at 0.6041 0.7465 0.0000; neighbours 5 Er at 2.70–2.95 Å
S ×4 at 0.3115 0.7893 0.0000; neighbours 5 Er at 2.71–2.83 Å
S ×4 at 0.9168 0.0764 0.0000; neighbours 2 Cr at 2.47 Å, 3 Er at 2.82–2.86 Å
S ×4 at 0.1207 0.1086 0.5000; neighbours 1 Cr at 2.33 Å, 4 Er at 2.67–3.65 Å
Volume 192.4 Å³ per formula unit, formation energy -1972 kJ/mol

### Er4CrSe7
Space group P1 (No. 1), 12 atoms in the conventional cell
Cell: a = 3.925 Å, b = 6.720 Å, c = 11.796 Å, α = 105.52 °, β = 90.56 °, γ = 105.83 °
Er ×1 at 0.3208 0.6318 0.2201; neighbours 8 Se at 2.80–3.32 Å
Er ×1 at 0.6982 0.3959 0.8077; neighbours 7 Se at 2.80–3.03 Å
Er ×1 at 0.0090 0.0153 0.0061; neighbours 6 Se at 2.75–2.83 Å
Er ×1 at 0.8671 0.7598 0.5648; neighbours 6 Se at 2.74–2.88 Å
Cr ×1 at 0.1129 0.2235 0.4252; neighbours 6 Se at 2.54–2.83 Å
Se ×1 at 0.2469 0.4975 0.6373; neighbours 1 Cr at 2.63 Å, 4 Er at 2.88–3.03 Å
Se ×1 at 0.7487 0.4523 0.3509; neighbours 2 Cr at 2.66–2.83 Å, 3 Er at 2.74–2.95 Å
Se ×1 at 0.6692 0.3398 0.0531; neighbours 5 Er at 2.79–3.06 Å
Se ×1 at 0.3481 0.6920 0.9494; neighbours 5 Er at 2.78–3.32 Å
Se ×1 at 0.9678 0.9440 0.2251; neighbours 1 Cr at 2.54 Å, 3 Er at 2.75–2.81 Å
Se ×1 at 0.0447 0.0756 0.7822; neighbours 4 Er at 2.78–2.82 Å
Se ×1 at 0.4666 0.9725 0.4779; neighbours 2 Cr at 2.64–2.81 Å, 3 Er at 2.75–3.22 Å
Volume 287.2 Å³ per formula unit, formation energy -2172 kJ/mol